Bond lengths by coordination number (computed, from a machine-learned potential)

| bond | neighbours | average length, median (Å) | average length, middle 80% (Å) | crystals | example |
| --- | --- | --- | --- | --- | --- |
| Gd–S | 6 | 2.77 | 2.74–2.80 | 24 | Ba4Cd3Gd2S10 |
| Gd–S | 7 | 2.82 | 2.78–2.88 | 10 | Gd3ScS6 |
| Gd–S | 8 | 2.89 | 2.87–2.93 | 27 | PbGd2S4 |